# Crystal structures of Mn2Cu3Ga (computed, ±0.9 kcal/mol)

1) R-3m, 82.2 Å³ per formula unit, relative energy 0.7 kcal/mol
   Mn: 9 Cu at 2.85 Å, 3 Ga at 2.87 Å, 4 Mn at 2.94–3.00 Å
   Ga: 6 Cu at 2.43 Å, 6 Mn at 2.87 Å
   Cu: 2 Ga at 2.43 Å, 4 Cu at 2.45 Å, 6 Mn at 2.85 Å
2) P6_3/mmc, 81.9 Å³ per formula unit, relative energy 0.0 kcal/mol
   Mn: 9 Cu at 2.81–2.86 Å, 3 Ga at 2.88 Å, 4 Mn at 2.95–3.00 Å
   Ga: 6 Cu at 2.44 Å, 6 Mn at 2.88 Å
   Cu: 4 Cu at 2.39–2.52 Å, 2 Ga at 2.44 Å, 6 Mn at 2.81–2.86 Å

# Crystal structures of Mn2FeN2 (±7 meV/atom)

a) P-3m1, 49.8 Å³ per formula unit, relative energy 184 meV/atom
   Mn: 3 N at 1.96 Å, 3 Mn at 2.79 Å
   Fe: 6 N at 2.11 Å
   N: 3 Mn at 1.96 Å, 3 Fe at 2.11 Å

b) I4/mmm, 49.4 Å³ per formula unit, relative energy 0 meV/atom
   Mn: 5 N at 2.05–2.13 Å
   Fe: 2 N at 1.88 Å
   N: 1 Fe at 1.88 Å, 5 Mn at 2.05–2.13 Å

c) Cmmm, 60.3 Å³ per formula unit, relative energy 190 meV/atom
   Mn: 4 N at 1.98 Å, 2 Mn at 2.77 Å
   Fe: 2 N at 1.88 Å
   N: 1 Fe at 1.88 Å, 4 Mn at 1.98 Å

# Crystal structures of Mn2FeO6 (±1.4 kcal/mol)

A) P-1, 95.5 Å³ per formula unit, relative energy 2.7 kcal/mol; a = 5.626 Å, b = 5.629 Å, c = 13.874 Å, α = 89.5 °, β = 89.8 °, γ = 60.4 °
   Mn: 6 O at 1.90 Å
   Fe: 6 O at 1.88 Å
   O: 1 to 3 Mn at 1.90 Å, 0 to 2 Fe at 1.88 Å
B) Cmce, 94.5 Å³ per formula unit, relative energy 1.5 kcal/mol; a = 8.538 Å, b = 4.913 Å, c = 9.014 Å
   Mn: 6 O at 1.90 Å
   Fe: 6 O at 1.88 Å
   O: 1 Fe at 1.88 Å, 2 Mn at 1.90 Å
C) C2/m, 93.2 Å³ per formula unit, relative energy 0.0 kcal/mol; a = 12.063 Å, b = 2.852 Å, c = 5.513 Å, β = 100.8 °
   Mn: 6 O at 1.90 Å
   Fe: 6 O at 1.88 Å
   O: 0 to 2 Fe at 1.88 Å, 1 to 3 Mn at 1.90 Å

# Crystal structures of Mn2FeSbO6 (±6 kJ/mol)

A) R3, 112.2 Å³ per formula unit, energy above the lowest 0.0 kJ/mol
   Mn: 6 O at 2.11–2.28 Å
   Mn: 6 O at 2.09–2.32 Å
   Fe: 6 O at 1.97–2.10 Å
   Sb: 6 O at 1.96–2.01 Å
   O: 1 Sb at 1.96 Å, 2 Mn at 2.09–2.28 Å, 1 Fe at 2.10 Å
   O: 1 Fe at 1.97 Å, 1 Sb at 2.01 Å, 2 Mn at 2.11–2.32 Å

B) P2_1/c, 106.3 Å³ per formula unit, energy above the lowest 29.7 kJ/mol
   Mn: 7 O at 2.12–2.66 Å
   Fe: 6 O at 1.99–2.07 Å
   Sb: 6 O at 1.97–1.99 Å
   O: 1 Sb at 1.97 Å, 1 Fe at 1.99 Å, 3 Mn at 2.14–2.66 Å
   O: 1 Sb at 1.97 Å, 1 Fe at 2.01 Å, 2 Mn at 2.13–2.48 Å
   O: 1 Sb at 1.99 Å, 1 Fe at 2.07 Å, 2 Mn at 2.12–2.22 Å

# Crystal structures of Mn2Ge (±0.5 kcal/mol)

1) F-43m, 45.7 Å³ per formula unit, relative energy 15.6 kcal/mol; a = 5.675 Å
   Mn (0.000, 0.000, 0.000): 4 Ge at 2.46 Å, 4 Mn at 2.46 Å
   Mn (0.750, 0.750, 0.250): 4 Mn at 2.46 Å, 6 Ge at 2.84 Å
   Ge (0.250, 0.250, 0.750): 10 Mn at 2.46–2.84 Å
2) P6_3/mmc, 40.9 Å³ per formula unit, relative energy 0.0 kcal/mol; a = 4.253 Å, c = 5.222 Å
   Mn (0.000, 0.000, 0.500): 8 Mn at 2.61–2.78 Å, 6 Ge at 2.78 Å
   Mn (0.667, 0.333, 0.250): 5 Ge at 2.46–2.61 Å, 12 Mn at 2.78–3.58 Å
   Ge (0.667, 0.333, 0.750): 11 Mn at 2.46–2.78 Å

# Crystal structures of Mn2HAsO5 (±1.4 kcal/mol)

a) P2_1/c, 103.9 Å³ per formula unit, relative energy 0.0 kcal/mol; a = 10.174 Å, b = 13.565 Å, c = 12.735 Å, β = 108.9 °
   Mn: 5 to 6 O at 2.08–2.31 Å
   As: 4 O at 1.67–1.70 Å
   H: 1 O at 0.97 Å
   O: 0 to 1 As at 1.67–1.70 Å, 2 to 3 Mn at 2.08–2.31 Å, 0 to 1 H at 0.97 Å

b) Pnnm, 115.8 Å³ per formula unit, relative energy 1.0 kcal/mol; a = 8.471 Å, b = 8.698 Å, c = 6.284 Å
   Mn: 5 to 6 O at 2.09–2.27 Å
   As: 4 O at 1.68 Å
   H: 1 O at 0.97 Å
   O: 0 to 1 H at 0.97 Å, 2 to 3 Mn at 2.09–2.27 Å, 0 to 1 As at 1.68 Å